# Relaxed crystal structures (calculated, ±6 kJ/mol per atom)

### K3Bi3P4S16
Space group P4/ncc (No. 130), 208 atoms in the conventional cell, origin choice 2
Cell: a = 20.567 Å, c = 13.579 Å
K ×16 at 0.2477 0.4714 0.9275; neighbours 9 S at 3.12–3.83 Å
K ×4 at 0.7500 0.2500 0.2500; neighbours 8 S at 3.29–3.75 Å
K ×4 at 0.2500 0.2500 0.3785; neighbours 4 S at 3.49 Å
Bi ×16 at 0.1014 0.4977 0.6423; neighbours 6 S at 2.67–2.96 Å
Bi ×8 at 0.9030 0.4030 0.7500; neighbours 8 S at 2.71–3.22 Å
P ×16 at 0.0724 0.4154 0.8657; neighbours 4 S at 2.01–2.09 Å
P ×16 at 0.2497 0.5639 0.6659; neighbours 4 S at 2.01–2.08 Å
S ×16 at 0.0568 0.3771 0.7296; neighbours 1 P at 2.03 Å, 2 Bi at 2.90–3.22 Å, 1 K at 3.83 Å
S ×16 at 0.1079 0.5096 0.8434; neighbours 1 P at 2.09 Å, 2 Bi at 2.74–2.96 Å, 1 K at 3.19 Å
S ×16 at 0.1350 0.3655 0.4507; neighbours 1 P at 2.01 Å, 3 K at 3.21–3.49 Å
S ×16 at 0.9836 0.4232 0.9311; neighbours 1 P at 2.04 Å, 2 Bi at 2.94–2.99 Å, 1 K at 3.73 Å
S ×16 at 0.2264 0.4657 0.6624; neighbours 1 P at 2.08 Å, 1 Bi at 2.67 Å, 2 K at 3.24–3.63 Å
S ×16 at 0.9036 0.2761 0.8042; neighbours 1 P at 2.07 Å, 1 Bi at 2.71 Å, 2 K at 3.12–3.29 Å
S ×16 at 0.9163 0.3252 0.5771; neighbours 1 P at 2.01 Å, 1 Bi at 2.85 Å, 1 K at 3.42 Å
S ×16 at 0.1673 0.6106 0.6230; neighbours 1 P at 2.03 Å, 1 Bi at 2.70 Å, 1 K at 3.75 Å
Volume 718.0 Å³ per formula unit, formation energy -1460 kJ/mol

### Li4VF7
Space group C2/c (No. 15), 48 atoms in the conventional cell
Cell: a = 12.280 Å, b = 8.472 Å, c = 5.354 Å, β = 102.53 °
Li ×8 at 0.8399 0.1029 0.1557; neighbours 4 F at 1.77–2.00 Å
Li ×8 at 0.6312 0.0601 0.7320; neighbours 4 F at 1.80–1.90 Å
V ×4 at 0.5000 0.2734 0.2500; neighbours 5 F at 1.86–1.95 Å
F ×8 at 0.8987 0.0910 0.8512; neighbours 1 V at 1.86 Å, 2 Li at 1.92–2.00 Å
F ×8 at 0.5925 0.2594 0.5953; neighbours 2 Li at 1.83–1.86 Å, 1 V at 1.95 Å
F ×8 at 0.6925 0.0897 0.0658; neighbours 3 Li at 1.77–1.81 Å
F ×4 at 0.5000 0.0539 0.2500; neighbours 1 V at 1.86 Å, 2 Li at 1.90 Å
Volume 135.9 Å³ per formula unit, formation energy -3613 kJ/mol

### UNi4In
Space group F-43m (No. 216), 24 atoms in the conventional cell
Cell: a = 7.001 Å
U ×4 at 0.2500 0.7500 0.7500; neighbours 12 Ni at 2.90 Å, 4 In at 3.03 Å
In ×4 at 0.0000 0.0000 0.0000; neighbours 12 Ni at 2.90 Å, 4 U at 3.03 Å
Ni ×16 at 0.6257 0.3743 0.3743; neighbours 6 Ni at 2.46–2.49 Å, 3 In at 2.90 Å, 3 U at 2.90 Å
Volume 85.8 Å³ per formula unit, formation energy -195 kJ/mol
Same arrangement of atoms: Be4CuIn, DyErMn4, GdYAl4, ZrNi4Zn

### Li2NiAlO4
Space group Pc (No. 7), 16 atoms in the conventional cell
Cell: a = 4.914 Å, b = 5.320 Å, c = 7.980 Å, β = 128.01 °
Li ×2 at 0.2492 0.1677 0.7523; neighbours 4 O at 1.96–1.98 Å
Li ×2 at 0.5013 0.6671 0.0042; neighbours 4 O at 1.95–1.98 Å
Al ×2 at 0.7571 0.8301 0.7539; neighbours 4 O at 1.76 Å
Ni ×2 at 0.0011 0.3318 0.0001; neighbours 4 O at 1.84 Å
O ×2 at 0.1043 0.8173 0.7417; neighbours 1 Al at 1.77 Å, 1 Ni at 1.84 Å, 2 Li at 1.95–1.98 Å
O ×2 at 0.3992 0.3146 0.0221; neighbours 1 Al at 1.76 Å, 1 Ni at 1.86 Å, 2 Li at 1.96 Å
O ×2 at 0.8816 0.3359 0.4833; neighbours 1 Al at 1.77 Å, 1 Ni at 1.84 Å, 2 Li at 1.97 Å
O ×2 at 0.6635 0.8534 0.2654; neighbours 1 Al at 1.76 Å, 1 Ni at 1.85 Å, 2 Li at 1.98 Å
Volume 82.2 Å³ per formula unit, formation energy -1699 kJ/mol

### RbPbBr3
Space group Cmcm (No. 63), 20 atoms in the conventional cell
Cell: a = 4.381 Å, b = 14.236 Å, c = 11.196 Å
Rb ×4 at 0.5000 0.2509 0.7500; neighbours 8 Br at 3.38–3.71 Å
Pb ×4 at 0.0000 0.5000 0.5000; neighbours 6 Br at 2.96–3.03 Å
Br ×8 at 0.5000 0.3587 0.4485; neighbours 2 Pb at 3.03 Å, 3 Rb at 3.49–3.71 Å
Br ×4 at 0.0000 0.4314 0.7500; neighbours 2 Pb at 2.96 Å, 2 Rb at 3.38 Å
Volume 174.6 Å³ per formula unit, formation energy -660 kJ/mol

### MnW2O8
Space group P2/c (No. 13), 22 atoms in the conventional cell
Cell: a = 4.844 Å, b = 5.617 Å, c = 10.076 Å, β = 118.09 °
Mn ×2 at 0.5000 0.6653 0.7500; neighbours 6 O at 1.86–1.93 Å
W ×4 at 0.2473 0.8149 0.0128; neighbours 6 O at 1.77–2.20 Å
O ×4 at 0.0652 0.6533 0.6380; neighbours 1 W at 1.81 Å, 1 Mn at 1.86 Å
O ×4 at 0.5270 0.1091 0.1120; neighbours 1 Mn at 1.93 Å, 2 W at 2.06 Å
O ×4 at 0.5061 0.4162 0.6250; neighbours 1 W at 1.79 Å, 1 Mn at 1.89 Å
O ×4 at 0.0495 0.1148 0.6170; neighbours 2 W at 1.77–2.20 Å
Volume 120.9 Å³ per formula unit, formation energy -2119 kJ/mol